Mixtures of solids and their lowest-energy products at 0 K (calculated)

3 Cs2S + 2 Dy → 5 Cs + DyS + CsDyS2
Formation energies (kJ/mol): Cs2S -361.1; Dy 0.0; Cs 0.0; DyS -441.8; CsDyS2 -831.6.
ΔE = 5×(0.0) + 1×(-441.8) + 1×(-831.6) − 3×(-361.1) − 2×(0.0) ≈ -190 ± 40 kJ/mol

SbF3 + 3 K → Sb + 3 KF
Formation energies (kJ/mol): SbF3 -933; K 0; Sb 0; KF -568.
ΔE = 1×(0) + 3×(-568) − 1×(-933) − 3×(0) = -771 ± 13 kJ/mol

H2S + US3: no products of lower energy found

PdF4 + HfF4: no products of lower energy found

30 Tl2S + 10 P2S3 → 14 Tl + TlP5 + 15 Tl3PS4
Formation energies (kJ/mol): Tl2S -84.10; P2S3 -101.64; Tl 0.00; TlP5 -1.16; Tl3PS4 -336.76.
ΔE = 14×(0.00) + 1×(-1.16) + 15×(-336.76) − 30×(-84.10) − 10×(-101.64) ≈ -1513 ± 130 kJ/mol

BaSe + Ce2Se3: no products of lower energy found